# Lowest-energy products of mixtures of solids, 0 K (computed, from a machine-learned potential)

5 Sb2O3 + 9 Sm2O3 ⟶ 4 Sb + 6 Sm3SbO7   -7.33 ± 0.8 eV
XeF6 + 3 Mn ⟶ Xe + 3 MnF2   -23.43 ± 0.2 eV
3 Tl2S + 2 Er ⟶ 6 Tl + Er2S3   -9.36 ± 0.4 eV
30 CeTe2 + 4 Bi ⟶ Bi4Te3 + 3 Ce10Te19   -0.57 ± 1.5 eV
K2S + Tb2S3 ⟶ 2 KTbS2   -1.54 ± 0.18 eV
InF3 + AsF5: no products of lower energy found
GdCl3 + ZnCl2: no products of lower energy found
BaBr2 + BiBr3: no products of lower energy found
PaCl5 + KCl: no products of lower energy found
TcCl4 + BeCl2: no products of lower energy found

K2Se + 2 CeSe2 -> Ce2Se3 + 2 KSe
Formation energies (kJ/mol): K2Se -370.7; CeSe2 -568.8; Ce2Se3 -1085.3; KSe -215.9.
ΔE = 1×(-1085.3) + 2×(-215.9) − 1×(-370.7) − 2×(-568.8) ≈ -9 ± 30 kJ/mol

K2O + HgO -> K2HgO2
Formation energies (kJ/mol): K2O -350; HgO -90; K2HgO2 -598.
ΔE = 1×(-598) − 1×(-350) − 1×(-90) = -158 ± 8 kJ/mol

GaF3 + MnF4: no products of lower energy found

ZrI4 + PtI4: no products of lower energy found

BiI3 + NiI2: no products of lower energy found

3 CuSe + 2 ThSe2 = Cu3Se2 + Th2Se5
Formation energies (kJ/mol): CuSe -42; ThSe2 -585; Cu3Se2 -119; Th2Se5 -1202.
ΔE = 1×(-119) + 1×(-1202) − 3×(-42) − 2×(-585) = -25 ± 30 kJ/mol

CdO + Tb2O3: no products of lower energy found

Pm2O3 + Ti: no products of lower energy found

BaBr2 + W: no products of lower energy found

Tb2S3 + Sc2S3 = 2 TbScS3
Formation energies (kJ/mol): Tb2S3 -1156; Sc2S3 -1068; TbScS3 -1114.
ΔE = 2×(-1114) − 1×(-1156) − 1×(-1068) = -4 ± 20 kJ/mol

HoCl3 + WCl6: no products of lower energy found

Tl2O3 + Li2O -> 2 LiTlO2
Formation energies (kJ/mol): Tl2O3 -409; Li2O -601; LiTlO2 -513.
ΔE = 2×(-513) − 1×(-409) − 1×(-601) = -16 ± 13 kJ/mol

PaCl5 + PCl5: no products of lower energy found

OsBr4 + BaBr2: no products of lower energy found

CaI2 + ScI3: no products of lower energy found

YN + TmN: no products of lower energy found

TcO2 + Gd2O3: no products of lower energy found

3 FeSe + 2 Al = 3 Fe + Al2Se3
Formation energies (kJ/mol): FeSe -56.7; Al 0.0; Fe 0.0; Al2Se3 -508.5.
ΔE = 3×(0.0) + 1×(-508.5) − 3×(-56.7) − 2×(0.0) ≈ -338 ± 30 kJ/mol

AlCl3 + Hg2Cl2: no products of lower energy found

Pm2S3 + Pr2S3: no products of lower energy found

3 OsS2 + 4 Sc = 3 Os + 2 Sc2S3
Formation energies (kJ/mol): OsS2 -139.08; Sc 0.00; Os 0.00; Sc2S3 -1068.44.
ΔE = 3×(0.00) + 2×(-1068.44) − 3×(-139.08) − 4×(0.00) ≈ -1720 ± 40 kJ/mol

MoTe2 + 2 Cd = Mo + 2 CdTe
Formation energies (kJ/mol): MoTe2 -98.8; Cd 0.0; Mo 0.0; CdTe -102.5.
ΔE = 1×(0.0) + 2×(-102.5) − 1×(-98.8) − 2×(0.0) ≈ -106 ± 18 kJ/mol

LaCl3 + DyCl3: no products of lower energy found
BeCl2 + CdCl2: no products of lower energy found
Cr2Te3 + ZnTe: no products of lower energy found
RbI + AcI3: no products of lower energy found
3 SrO + 2 Ho ⟶ 3 Sr + Ho2O3   -26 ± 4 kcal/mol
TcCl4 + 4 Tl ⟶ Tc + 4 TlCl   -101 ± 4 kcal/mol